Relaxed crystal structures (calculated, from a machine-learned potential, ±1.2 kcal/mol per atom)

### Li22Si5
Space group F-43m (No. 216), 432 atoms in the conventional cell
Cell: a = 18.596 Å
Li ×4
Li ×16
Li ×24
Li ×24
Li ×48
Li ×48
Li ×48
Li ×48
Li ×4
Li ×4
Li ×4
Li ×16
Li ×16
Li ×16
Li ×16
Li ×16
Si ×16
Si ×16
Si ×24
Si ×24
Volume 401.9 Å³ per formula unit, formation energy -126 kcal/mol
Same arrangement of atoms: Li22Sn5, Li22Pb5, Li22Ge5

---

### Li21Si5
Space group F-43m (No. 216), 416 atoms in the conventional cell
Cell: a = 18.488 Å
Li ×48
Li ×48
Li ×16
Li ×16
Li ×16
Li ×16
Li ×16
Li ×16
Li ×24
Li ×24
Li ×48
Li ×48
Si ×24
Si ×24
Si ×16
Si ×16
Volume 395.0 Å³ per formula unit, formation energy -139 kcal/mol

---

### LiSrSi
Space group P-6m2 (No. 187), 3 atoms in the conventional cell
Cell: a = 4.749 Å, c = 3.680 Å
Sr ×1; neighbours 6 Si at 3.30 Å, 6 Li at 3.30 Å, 8 Sr at 3.68–4.75 Å
Li ×1; neighbours 3 Si at 2.74 Å, 6 Sr at 3.30 Å
Si ×1; neighbours 3 Li at 2.74 Å, 6 Sr at 3.30 Å
Volume 71.9 Å³ per formula unit, formation energy -19 kcal/mol
Same arrangement of atoms: ErAlGa, EuAgSi

---

### LiYSi
Space group P-62m (No. 189), 9 atoms in the conventional cell
Cell: a = 7.000 Å, c = 4.200 Å
Li ×3; neighbours 4 Si at 2.65–2.76 Å, 2 Li at 2.81 Å, 6 Y at 3.19–3.32 Å
Y ×3; neighbours 5 Si at 2.96 Å, 6 Li at 3.19–3.32 Å, 6 Y at 3.62–4.20 Å
Si ×2; neighbours 3 Li at 2.76 Å, 6 Y at 2.96 Å
Si ×1; neighbours 6 Li at 2.65 Å, 3 Y at 2.97 Å
Volume 59.4 Å³ per formula unit, formation energy -46 kcal/mol
Same arrangement of atoms: MgLaGa, ScPdGe, LiGdGe, MgYTl

---

### LiYSi
Space group F-43m (No. 216), 12 atoms in the conventional cell
Cell: a = 6.625 Å
Li ×4; neighbours 4 Y at 2.87 Å
Y ×4; neighbours 4 Si at 2.87 Å, 4 Li at 2.87 Å, 12 Y at 4.68 Å
Si ×4; neighbours 4 Y at 2.87 Å
Volume 72.7 Å³ per formula unit, formation energy 5 kcal/mol

---

### Li3Sm
Space group Fm-3m (No. 225), 16 atoms in the conventional cell
Cell: a = 7.754 Å
Li ×8; neighbours 4 Sm at 3.36 Å
Li ×4; neighbours 6 Sm at 3.88 Å
Sm ×4; neighbours 14 Li at 3.36–3.88 Å
Volume 116.5 Å³ per formula unit, formation energy 14 kcal/mol
Same arrangement of atoms: LaF3, AcH3

---

Relaxed crystal structures (±0.05 eV per atom)

### LiSm3
Space group Pm-3m (No. 221), 4 atoms in the conventional cell
Cell: a = 4.924 Å
Li ×1 at 0.0000 0.0000 0.0000; neighbours 12 Sm at 3.48 Å
Sm ×3 at 0.0000 0.5000 0.5000; neighbours 14 Sm at 3.48–4.92 Å, 4 Li at 3.48 Å
Volume 119.4 Å³ per formula unit, formation energy 0.72 eV per formula unit
Same arrangement of atoms: MgNp3, Pr3Np, Tb3Al, Ce3Sn

### LiSmSn2
Space group Cmcm (No. 63), 16 atoms in the conventional cell
Cell: a = 4.406 Å, b = 18.946 Å, c = 4.422 Å
Li ×4 at 0.0000 0.8261 0.2500; neighbours 5 Sn at 2.46–2.64 Å, 4 Sm at 3.37 Å
Sm ×4 at 0.0000 0.6065 0.2500; neighbours 10 Sn at 3.34–3.60 Å, 4 Li at 3.37 Å, 6 Sm at 4.41–4.60 Å
Sn ×4 at 0.0000 0.9560 0.2500; neighbours 1 Li at 2.46 Å, 2 Sn at 2.77 Å, 6 Sm at 3.34–3.60 Å
Sn ×4 at 0.5000 0.7493 0.2500; neighbours 4 Li at 2.63 Å, 4 Sn at 3.12 Å, 4 Sm at 3.49–3.51 Å
Volume 92.3 Å³ per formula unit, formation energy -2.55 eV per formula unit

### Li2SmTl
Space group Fm-3m (No. 225), 16 atoms in the conventional cell
Cell: a = 6.838 Å
Li ×8 at 0.2500 0.2500 0.2500; neighbours 4 Tl at 2.96 Å, 4 Sm at 2.96 Å
Sm ×4 at 0.5000 0.0000 0.0000; neighbours 8 Li at 2.96 Å, 6 Tl at 3.42 Å, 12 Sm at 4.83 Å
Tl ×4 at 0.5000 0.0000 0.5000; neighbours 8 Li at 2.96 Å, 6 Sm at 3.42 Å
Volume 79.9 Å³ per formula unit, formation energy -1.30 eV per formula unit
Same arrangement of atoms: PaAu2Zn, Li2SmIn

### Li22Sn5
Space group F-43m (No. 216), 432 atoms in the conventional cell
Cell: a = 19.576 Å
Li ×16 at 0.1753 0.1753 0.6753
Li ×16 at 0.9182 0.9182 0.9182
Li ×16 at 0.3331 0.8331 0.8331
Li ×16 at 0.9281 0.9281 0.4281
Li ×24 at 0.2500 0.7500 0.0811
Li ×4 at 0.7500 0.2500 0.2500
Li ×48 at 0.2469 0.0861 0.5861
Li ×24 at 0.0000 0.0000 0.6724
Li ×4 at 0.0000 0.0000 0.0000
Li ×48 at 0.4917 0.1605 0.6605
Li ×16 at 0.0777 0.0777 0.0777
Li ×48 at 0.9912 0.1615 0.6615
Li ×48 at 0.7417 0.0915 0.5915
Li ×4 at 0.7500 0.2500 0.7500
Li ×4 at 0.0000 0.0000 0.5000
Li ×16 at 0.6752 0.1752 0.6752
Sn ×16 at 0.0888 0.0888 0.5888
Sn ×24 at 0.0000 0.0000 0.1768
Sn ×24 at 0.2500 0.7500 0.9264
Sn ×16 at 0.8334 0.8334 0.8334
Volume 468.8 Å³ per formula unit, formation energy -9.61 eV per formula unit
Same arrangement of atoms: Li22Pb5, Li22Ge5, Li22Si5